Mixtures of solids and their lowest-energy products at 0 K (calculated)

ThS2 + Pd: no products of lower energy found
La2Te3 + Pb: no products of lower energy found


PbTe + 3 PtTe = Pt2Te3 + PtPbTe   -0.39 ± 0.2 eV
2 WO2 + CO2 = C + 2 WO3   -0.91 ± 0.18 eV
YF3 + Ag: no products of lower energy found
AsCl5 + FeCl3: no products of lower energy found
ThBr4 + PmBr3: no products of lower energy found
SnI4 + AcI3: no products of lower energy found